## Crystal structure (calculated, ±0.03 eV/atom)

### BaV2P4O14
Space group P-1 (No. 2), 21 atoms in the conventional cell
Cell: a = 6.130 Å, b = 6.268 Å, c = 7.838 Å, α = 96.38 °, β = 101.35 °, γ = 105.84 °
Ba ×1 at 0.0000 0.0000 0.0000; neighbours 10 O at 2.76–3.08 Å
V ×2 at 0.3796 0.6949 0.2279; neighbours 6 O at 1.95–2.05 Å
P ×2 at 0.1833 0.4671 0.8077; neighbours 4 O at 1.51–1.59 Å
P ×2 at 0.4795 0.2473 0.3341; neighbours 4 O at 1.49–1.61 Å
O ×2 at 0.7839 0.3551 0.0337; neighbours 1 P at 1.52 Å, 1 V at 2.05 Å, 1 Ba at 2.90 Å
O ×2 at 0.4343 0.0238 0.2163; neighbours 1 P at 1.51 Å, 1 V at 2.01 Å, 1 Ba at 2.82 Å
O ×2 at 0.9345 0.3202 0.7365; neighbours 1 P at 1.51 Å, 1 V at 1.98 Å, 1 Ba at 3.08 Å
O ×2 at 0.7396 0.4016 0.3434; neighbours 2 P at 1.59–1.61 Å
O ×2 at 0.4691 0.2312 0.5213; neighbours 1 P at 1.49 Å, 1 V at 1.95 Å
O ×2 at 0.6887 0.6385 0.7592; neighbours 1 P at 1.53 Å, 1 V at 2.03 Å, 1 Ba at 2.76 Å
O ×2 at 0.6669 0.6888 0.1537; neighbours 1 P at 1.53 Å, 1 V at 1.97 Å, 1 Ba at 2.96 Å
Volume 279.7 Å³ per formula unit, formation energy -2.741 eV/atom

---

## Crystal structures

Ba2VP2O11
Space group P2_1 (No. 4), 32 atoms in the conventional cell
Cell: a = 5.095 Å, b = 8.557 Å, c = 10.461 Å, β = 90.56 °
Ba ×2 at 0.0318 0.4954 0.9532
Ba ×2 at 0.0074 0.8351 0.6087
V ×2 at 0.4487 0.4977 0.6769
P ×2 at 0.5073 0.7967 0.8517
P ×2 at 0.4699 0.1359 0.5851
O ×2 at 0.5663 0.4251 0.8093
O ×2 at 0.1381 0.5357 0.7035
O ×2 at 0.5487 0.7188 0.7185
O ×2 at 0.3805 0.3084 0.5779
O ×2 at 0.6742 0.5538 0.5297
O ×2 at 0.6372 0.9638 0.8389
O ×2 at 0.6774 0.7238 0.9548
O ×2 at 0.2177 0.8002 0.8812
O ×2 at 0.3548 0.0555 0.7044
O ×2 at 0.7625 0.1210 0.5699
O ×2 at 0.0775 0.1902 0.8284
Volume 228.0 Å³ per formula unit, formation energy -2.407 eV/atom

Ba2VP2O10
Space group Cm (No. 8), 30 atoms in the conventional cell
Cell: a = 12.306 Å, b = 5.141 Å, c = 6.978 Å, β = 104.90 °
Ba ×2 at 0.1619 0.0000 0.1995
Ba ×2 at 0.3284 0.5000 0.7834
V ×2 at 0.0023 0.5000 0.4793
P ×2 at 0.1314 0.0000 0.7056
P ×2 at 0.3666 0.5000 0.2878
O ×2 at 0.2481 0.0000 0.8473
O ×2 at 0.2455 0.5000 0.1668
O ×2 at 0.0237 0.5000 0.2601
O ×2 at 0.4970 0.0000 0.7609
O ×2 at 0.0412 0.0000 0.8151
O ×2 at 0.4479 0.5000 0.1604
O ×4 at 0.1222 0.2371 0.5615
O ×4 at 0.3850 0.2603 0.4324
Volume 213.3 Å³ per formula unit, formation energy -2.717 eV/atom

Ba2V5P4O24
Space group Cm (No. 8), 140 atoms in the conventional cell
Cell: a = 12.322 Å, b = 22.695 Å, c = 7.641 Å, β = 113.84 °
Ba ×4 at 0.7204 0.2494 0.4684
Ba ×2 at 0.2665 0.0000 0.0012
Ba ×2 at 0.1239 0.0000 0.4232
V ×4 at 0.4098 0.1829 0.2065
V ×4 at 0.0271 0.3618 0.6796
V ×4 at 0.4264 0.3577 0.2659
V ×4 at 0.0410 0.1885 0.7332
V ×2 at 0.5729 0.0000 0.1851
V ×2 at 0.9172 0.0000 0.7894
P ×4 at 0.1487 0.3689 0.1583
P ×4 at 0.3125 0.3715 0.7823
P ×4 at 0.1549 0.1321 0.1495
P ×4 at 0.2959 0.1319 0.7854
O ×4 at 0.6825 0.1501 0.6798
O ×4 at 0.9025 0.2508 0.1361
O ×4 at 0.7045 0.4276 0.2239
O ×4 at 0.9706 0.3166 0.4565
O ×2 at 0.9848 0.5000 0.9614
O ×4 at 0.7537 0.3201 0.1982
O ×4 at 0.7460 0.4270 0.7059
O ×4 at 0.2021 0.1808 0.7415
O ×4 at 0.9459 0.0787 0.3613
O ×4 at 0.8804 0.1749 0.7189
O ×4 at 0.1619 0.4311 0.2422
O ×2 at 0.9842 0.5000 0.2943
O ×4 at 0.4857 0.3069 0.4904
O ×2 at 0.5281 0.5000 0.7236
O ×4 at 0.0991 0.3739 0.9416
O ×4 at 0.0878 0.1298 0.9302
O ×2 at 0.9739 0.0000 0.0199
O ×4 at 0.3248 0.4325 0.7035
O ×4 at 0.8520 0.1257 0.9946
O ×4 at 0.0576 0.2549 0.8098
O ×4 at 0.8615 0.3743 0.0070
O ×4 at 0.0676 0.3314 0.2211
O ×4 at 0.5000 0.0734 0.6063
O ×4 at 0.0785 0.1580 0.2477
O ×4 at 0.3806 0.1580 0.7010
O ×4 at 0.7667 0.1636 0.2453
Volume 488.7 Å³ per formula unit, formation energy -2.648 eV/atom

Ba2ZnP6O28
Space group C2/c (No. 15), 148 atoms in the conventional cell
Cell: a = 25.438 Å, b = 7.356 Å, c = 13.439 Å, β = 99.75 °
Ba ×8 at 0.2117 0.3359 0.2753
Zn ×4 at 0.5000 0.6334 0.2500
P ×8 at 0.3191 0.3366 0.1560
P ×8 at 0.1041 0.0855 0.3866
P ×8 at 0.3360 0.3646 0.9483
O ×8 at 0.3788 0.5139 0.0024
O ×8 at 0.3205 0.2622 0.0453
O ×8 at 0.3779 0.4265 0.1812
O ×8 at 0.3161 0.1835 0.2258
O ×8 at 0.2787 0.4837 0.1542
O ×8 at 0.1280 0.2605 0.3670
O ×8 at 0.0433 0.0783 0.3663
O ×8 at 0.1366 0.2656 0.1088
O ×8 at 0.2113 0.0411 0.1084
O ×8 at 0.2716 0.2158 0.5014
O ×8 at 0.0442 0.6495 0.4229
O ×8 at 0.4318 0.0101 0.2857
O ×8 at 0.0396 0.3872 0.1797
O ×8 at 0.4900 0.2156 0.0364
Volume 619.6 Å³ per formula unit, formation energy -1.884 eV/atom

BaZnP2O7
Space group P-1 (No. 2), 22 atoms in the conventional cell
Cell: a = 5.295 Å, b = 7.278 Å, c = 7.540 Å, α = 102.58 °, β = 92.19 °, γ = 94.08 °
Ba ×2 at 0.7958 0.7249 0.5689
Zn ×2 at 0.7986 0.8882 0.1052
P ×2 at 0.7067 0.3139 0.0997
P ×2 at 0.2959 0.7689 0.2875
O ×2 at 0.7842 0.4835 0.2450
O ×2 at 0.5650 0.7692 0.8961
O ×2 at 0.2936 0.6518 0.4290
O ×2 at 0.7298 0.3741 0.9080
O ×2 at 0.4579 0.1076 0.7023
O ×2 at 0.9336 0.1136 0.7007
O ×2 at 0.1075 0.8420 0.9063
Volume 141.2 Å³ per formula unit, formation energy -2.780 eV/atom

Ba2Zn3P10O30
Space group P2/c (No. 13), 90 atoms in the conventional cell
Cell: a = 10.716 Å, b = 5.325 Å, c = 22.394 Å, β = 108.57 °
Ba ×4 at 0.6093 0.4983 0.4243
Zn ×2 at 0.5000 0.5535 0.7500
Zn ×2 at 0.0000 0.5000 0.5000
Zn ×2 at 0.0000 0.4695 0.7500
P ×4 at 0.3186 0.9535 0.1954
P ×4 at 0.3696 0.9057 0.9264
P ×4 at 0.2739 0.7800 0.7958
P ×4 at 0.8384 0.0135 0.5202
P ×4 at 0.0416 0.2115 0.6295
O ×4 at 0.6067 0.3490 0.0451
O ×4 at 0.5148 0.9541 0.0787
O ×4 at 0.9493 0.5600 0.4066
O ×4 at 0.9526 0.9965 0.0848
O ×4 at 0.8520 0.7665 0.9817
O ×4 at 0.9946 0.7646 0.1845
O ×4 at 0.6104 0.6075 0.6895
O ×4 at 0.3033 0.9661 0.2638
O ×4 at 0.8306 0.2412 0.9923
O ×4 at 0.1456 0.6844 0.7552
O ×4 at 0.1743 0.0552 0.6478
O ×4 at 0.7096 0.9245 0.0389
O ×4 at 0.6141 0.7135 0.3098
O ×4 at 0.7417 0.8880 0.6415
O ×4 at 0.3765 0.1937 0.1830
Volume 605.7 Å³ per formula unit, formation energy -2.567 eV/atom